# Crystal structures (computed, ±0.03 eV/atom)

### NiI
Space group P6_3mc (No. 186), 4 atoms in the conventional cell
Cell: a = 4.092 Å, c = 6.876 Å
Ni ×2 at 0.3333 0.6667 0.3713
I ×2 at 0.3333 0.6667 0.0038
Volume 49.9 Å³ per formula unit, formation energy 0.036 eV/atom

### Ni3I
Space group I4/mmm (No. 139), 8 atoms in the conventional cell
Cell: a = 3.770 Å, c = 7.599 Å
Ni ×4 at 0.5000 0.0000 0.7500
Ni ×2 at 0.5000 0.5000 0.0000
I ×2 at 0.0000 0.0000 0.0000
Volume 54.0 Å³ per formula unit, formation energy 0.478 eV/atom

### NiI2
Space group R-3m (No. 166), 9 atoms in the conventional cell
Cell: a = 3.909 Å, c = 19.731 Å
Ni ×3 at 0.6667 0.3333 0.3333
I ×6 at 0.0000 0.0000 0.2555
Volume 87.0 Å³ per formula unit, formation energy -0.338 eV/atom

### NiI2O10
Space group P2_1/c (No. 14), 26 atoms in the conventional cell
Cell: a = 7.879 Å, b = 6.573 Å, c = 7.607 Å, β = 110.75 °
Ni ×2 at 0.5000 0.0000 0.0000
I ×4 at 0.8649 0.6986 0.0572
O ×4 at 0.6120 0.3429 0.3586
O ×4 at 0.1245 0.0575 0.2378
O ×4 at 0.7071 0.1670 0.0322
O ×4 at 0.6184 0.7317 0.4724
O ×4 at 0.8208 0.9929 0.3777
Volume 184.2 Å³ per formula unit, formation energy -0.114 eV/atom